Relaxed crystal structures (calculated, ±0.03 eV/atom)

ZnCuO2
Space group P-1 (No. 2), 16 atoms in the conventional cell
Cell: a = 2.929 Å, b = 7.736 Å, c = 8.264 Å, α = 89.96 °, β = 85.13 °, γ = 87.42 °
Zn ×2 at 0.8417 0.4143 0.7802; neighbours 4 O at 1.95–2.01 Å
Zn ×2 at 0.2558 0.7513 0.6055; neighbours 4 O at 1.87–2.13 Å
Cu ×2 at 0.4957 0.2325 0.0757; neighbours 4 O at 1.89–2.06 Å
Cu ×2 at 0.2151 0.0800 0.7003; neighbours 5 O at 1.98–2.24 Å
O ×2 at 0.9731 0.7685 0.0711; neighbours 3 Cu at 1.89–2.24 Å, 1 Zn at 1.96 Å
O ×2 at 0.2720 0.1000 0.2775; neighbours 3 Cu at 2.02 Å, 2 Zn at 2.06–2.13 Å
O ×2 at 0.6735 0.4201 0.2332; neighbours 3 Zn at 1.90–1.95 Å, 1 Cu at 2.06 Å
O ×2 at 0.7168 0.2297 0.6211; neighbours 2 Zn at 1.87–2.01 Å, 2 Cu at 1.98 Å
Volume 46.6 Å³ per formula unit, formation energy -1.114 eV/atom

---

ZnCuO3
Space group Cm (No. 8), 10 atoms in the conventional cell
Cell: a = 10.125 Å, b = 3.566 Å, c = 3.245 Å, β = 90.21 °
Zn ×2 at 0.6723 0.0000 0.0675; neighbours 5 O at 1.94–2.23 Å
Cu ×2 at 0.4538 0.5000 0.3753; neighbours 4 O at 1.80–1.83 Å
O ×2 at 0.4890 0.0000 0.4444; neighbours 2 Cu at 1.83 Å, 1 Zn at 2.23 Å
O ×2 at 0.2883 0.5000 0.5755; neighbours 1 Cu at 1.80 Å, 2 Zn at 1.99–2.02 Å
O ×2 at 0.5969 0.5000 0.0372; neighbours 1 Cu at 1.82 Å, 2 Zn at 1.94 Å
Volume 58.6 Å³ per formula unit, formation energy -0.595 eV/atom

---

ZnCu4O6
Space group P222_1 (No. 17), 22 atoms in the conventional cell
Cell: a = 3.204 Å, b = 5.009 Å, c = 14.455 Å
Zn ×2 at 0.5000 0.4222 0.7500; neighbours 4 O at 1.99 Å
Cu ×4 at 0.5279 0.7263 0.0418; neighbours 4 O at 1.80–1.86 Å
Cu ×4 at 0.0143 0.8538 0.6351; neighbours 6 O at 1.93–2.39 Å
O ×2 at 0.1437 0.0000 0.5000; neighbours 4 Cu at 1.83–2.13 Å
O ×4 at 0.5800 0.1359 0.8438; neighbours 3 Cu at 1.80–2.39 Å, 1 Zn at 1.99 Å
O ×4 at 0.3985 0.6127 0.9227; neighbours 4 Cu at 1.82–2.39 Å
O ×2 at 0.0000 0.6569 0.7500; neighbours 2 Cu at 1.93 Å, 2 Zn at 1.99 Å
Volume 116.0 Å³ per formula unit, formation energy -0.817 eV/atom

---

ZnCu2O4
Space group P1 (No. 1), 56 atoms in the conventional cell
Cell: a = 5.844 Å, b = 5.888 Å, c = 19.353 Å, α = 81.36 °, β = 81.77 °, γ = 60.32 °
Zn ×1 at 0.3447 0.3704 0.9723; neighbours 4 O at 1.95–1.97 Å
Zn ×1 at 0.8740 0.8753 0.8748; neighbours 6 O at 2.05–2.10 Å
Zn ×1 at 0.1058 0.0958 0.7199; neighbours 4 O at 1.95–2.00 Å
Zn ×1 at 0.6359 0.6006 0.6248; neighbours 6 O at 2.02–2.09 Å
Zn ×1 at 0.3758 0.3745 0.3750; neighbours 6 O at 2.02–2.09 Å
Zn ×1 at 0.5055 0.4825 0.5006; neighbours 6 O at 2.04–2.11 Å
Zn ×1 at 0.1139 0.1491 0.1250; neighbours 6 O at 2.03–2.11 Å
Zn ×1 at 0.2450 0.2665 0.2495; neighbours 6 O at 2.04–2.10 Å
Cu ×1 at 0.8751 0.3732 0.8750; neighbours 6 O at 1.95–1.98 Å
Cu ×1 at 0.7551 0.7373 0.7497; neighbours 6 O at 1.95–1.97 Å
Cu ×1 at 0.3743 0.8767 0.8747; neighbours 6 O at 1.85–2.34 Å
Cu ×1 at 0.8555 0.8474 0.4660; neighbours 4 O at 1.90–1.94 Å
Cu ×1 at 0.6331 0.0995 0.6252; neighbours 6 O at 1.88–2.07 Å
Cu ×1 at 0.4026 0.3909 0.7805; neighbours 4 O at 1.87–1.97 Å
Cu ×1 at 0.5921 0.6300 0.2184; neighbours 4 O at 1.85–1.91 Å
Cu ×1 at 0.1315 0.6069 0.6249; neighbours 6 O at 1.84–2.24 Å
Cu ×1 at 0.3759 0.8751 0.3754; neighbours 6 O at 1.89–2.05 Å
Cu ×1 at 0.1577 0.1204 0.5330; neighbours 4 O at 1.88–1.92 Å
Cu ×1 at 0.8758 0.3745 0.3754; neighbours 6 O at 1.87–2.11 Å
Cu ×1 at 0.6183 0.1449 0.1254; neighbours 6 O at 1.85–2.33 Å
Cu ×1 at 0.1163 0.6503 0.1254; neighbours 6 O at 1.92–1.98 Å
Cu ×1 at 0.8970 0.9013 0.2846; neighbours 4 O at 1.89–2.01 Å
Cu ×1 at 0.9943 0.0141 0.9990; neighbours 6 O at 1.94–1.98 Å
Cu ×1 at 0.6450 0.6634 0.0301; neighbours 4 O at 1.89–1.97 Å
O ×1 at 0.1871 0.7381 0.9344; neighbours 2 Cu at 1.85–1.97 Å, 2 Zn at 1.95–2.05 Å
O ×1 at 0.0806 0.0583 0.8228; neighbours 2 Cu at 1.86–1.98 Å, 2 Zn at 1.96–2.06 Å
O ×1 at 0.7140 0.1845 0.9356; neighbours 2 Cu at 1.94 Å, 2 Zn at 1.95–2.05 Å
O ×1 at 0.1411 0.2209 0.9431; neighbours 3 Cu at 1.94–2.30 Å, 1 Zn at 1.97 Å
O ×1 at 0.6093 0.5225 0.8058; neighbours 4 Cu at 1.87–2.34 Å
O ×1 at 0.9440 0.4656 0.6843; neighbours 2 Cu at 1.86–1.96 Å, 2 Zn at 1.95–2.02 Å
O ×1 at 0.0390 0.5575 0.8132; neighbours 3 Cu at 1.90–1.96 Å, 1 Zn at 2.10 Å
O ×1 at 0.8443 0.7796 0.5671; neighbours 3 Cu at 1.90–2.07 Å, 1 Zn at 2.09 Å
O ×1 at 0.4790 0.9140 0.6844; neighbours 2 Cu at 1.90–1.95 Å, 2 Zn at 1.96–2.06 Å
O ×1 at 0.6671 0.6894 0.9267; neighbours 3 Cu at 1.86–1.98 Å, 1 Zn at 2.07 Å
O ×1 at 0.9047 0.9399 0.6899; neighbours 3 Cu at 1.93–2.21 Å, 1 Zn at 2.00 Å
O ×1 at 0.5598 0.0155 0.8141; neighbours 3 Cu at 1.86–1.97 Å, 1 Zn at 2.06 Å
O ×1 at 0.7001 0.2082 0.4297; neighbours 2 Cu at 1.87–1.91 Å, 2 Zn at 2.02–2.05 Å
O ×1 at 0.3544 0.2562 0.5634; neighbours 3 Cu at 1.88–2.24 Å, 1 Zn at 2.10 Å
O ×1 at 0.7969 0.2760 0.5685; neighbours 2 Cu at 1.88–1.90 Å, 2 Zn at 2.05 Å
O ×1 at 0.5805 0.5579 0.3183; neighbours 3 Cu at 1.91–2.04 Å, 1 Zn at 2.09 Å
O ×1 at 0.2176 0.6944 0.4332; neighbours 2 Cu at 1.89 Å, 2 Zn at 2.04–2.07 Å
O ×1 at 0.4230 0.4213 0.6795; neighbours 3 Cu at 1.88–2.03 Å, 1 Zn at 2.09 Å
O ×1 at 0.6667 0.6978 0.4356; neighbours 3 Cu at 1.91–2.10 Å, 1 Zn at 2.11 Å
O ×1 at 0.3118 0.7618 0.5702; neighbours 2 Cu at 1.84–1.91 Å, 2 Zn at 2.02–2.05 Å
O ×1 at 0.0853 0.0517 0.3147; neighbours 3 Cu at 1.91–2.11 Å, 1 Zn at 2.10 Å
O ×1 at 0.4401 0.9871 0.1797; neighbours 2 Cu at 1.85–1.91 Å, 2 Zn at 2.03–2.05 Å
O ×1 at 0.5348 0.0549 0.3168; neighbours 2 Cu at 1.89 Å, 2 Zn at 2.04–2.07 Å
O ×1 at 0.3199 0.3355 0.0753; neighbours 2 Cu at 1.86–1.95 Å, 2 Zn at 1.97–2.06 Å
O ×1 at 0.9482 0.4715 0.1830; neighbours 2 Cu at 1.88–1.92 Å, 2 Zn at 2.05–2.08 Å
O ×1 at 0.1708 0.1930 0.4329; neighbours 3 Cu at 1.92–2.05 Å, 1 Zn at 2.09 Å
O ×1 at 0.3892 0.5018 0.1911; neighbours 3 Cu at 1.85–2.31 Å, 1 Zn at 2.08 Å
O ×1 at 0.0507 0.5406 0.3207; neighbours 2 Cu at 1.87–1.91 Å, 2 Zn at 2.02–2.05 Å
O ×1 at 0.8508 0.7997 0.0549; neighbours 4 Cu at 1.89–2.33 Å
O ×1 at 0.2773 0.8329 0.0622; neighbours 3 Cu at 1.92–1.95 Å, 1 Zn at 2.11 Å
O ×1 at 0.9111 0.9617 0.1793; neighbours 3 Cu at 1.88–2.01 Å, 1 Zn at 2.08 Å
O ×1 at 0.8006 0.2898 0.0649; neighbours 3 Cu at 1.86–1.98 Å, 1 Zn at 2.05 Å
Volume 71.3 Å³ per formula unit, formation energy -0.763 eV/atom

---

ZnCu2O3
Space group Pmmn (No. 59), 12 atoms in the conventional cell, origin choice 2
Cell: a = 3.923 Å, b = 9.443 Å, c = 3.254 Å
Zn ×2 at 0.7500 0.7500 0.3173; neighbours 4 O at 2.02–2.09 Å
Cu ×4 at 0.7500 0.0853 0.1857; neighbours 4 O at 1.93–1.97 Å
O ×2 at 0.7500 0.2500 0.5344; neighbours 2 Cu at 1.93 Å, 2 Zn at 2.02 Å
O ×4 at 0.7500 0.5900 0.8735; neighbours 3 Cu at 1.94–1.97 Å, 1 Zn at 2.09 Å
Volume 60.3 Å³ per formula unit, formation energy -1.100 eV/atom

---

ZnCu2O4
Space group Fd-3m (No. 227), 56 atoms in the conventional cell, origin choice 2
Cell: a = 8.255 Å
Zn ×8 at 0.1250 0.6250 0.6250; neighbours 4 O at 1.95 Å
Cu ×16 at 0.7500 0.7500 0.5000; neighbours 6 O at 1.97 Å
O ×32 at 0.7383 0.5117 0.5117; neighbours 1 Zn at 1.95 Å, 3 Cu at 1.97 Å
Volume 70.3 Å³ per formula unit, formation energy -0.867 eV/atom